Relaxed crystal structures (computed, from a machine-learned potential, ±0.03 eV/atom)

BaTaSe3
Space group P6_3/mmc (No. 194), 10 atoms in the conventional cell
Cell: a = 7.125 Å, c = 5.837 Å
Ba ×2 at 0.6667 0.3333 0.2500
Ta ×2 at 0.0000 0.0000 0.0000
Se ×6 at 0.8256 0.6513 0.7500
Volume 128.3 Å³ per formula unit, formation energy -1.513 eV/atom

K2RhF6
Space group C2/m (No. 12), 18 atoms in the conventional cell
Cell: a = 9.957 Å, b = 5.614 Å, c = 4.560 Å, β = 90.14 °
K ×4 at 0.6697 0.0000 0.2122
Rh ×2 at 0.5000 0.5000 0.5000
F ×4 at 0.6646 0.5000 0.2772
F ×8 at 0.9221 0.2428 0.2689
Volume 127.4 Å³ per formula unit, formation energy -2.319 eV/atom